## Li4MnP2O8 polymorphs (calculated, ±7 meV/atom)

A) P2_1/c, 164.5 Å³ per formula unit, relative energy 0 meV/atom; a = 8.169 Å, b = 10.287 Å, c = 8.092 Å, β = 104.6 °
   Li: 4 O at 1.89–2.05 Å
   Mn: 4 O at 2.03 Å
   P: 4 O at 1.53–1.55 Å
   O: 1 P at 1.53–1.55 Å, 1 to 3 Li at 1.89–2.05 Å, 0 to 1 Mn at 2.03 Å
B) P-1, 152.4 Å³ per formula unit, relative energy 40 meV/atom; a = 4.939 Å, b = 5.122 Å, c = 6.117 Å, α = 93.5 °, β = 94.2 °, γ = 98.2 °
   Li: 4 O at 1.90–2.18 Å
   Mn: 6 O at 2.15–2.28 Å
   P: 4 O at 1.53–1.55 Å
   O: 1 P at 1.53–1.55 Å, 1 to 3 Li at 1.90–2.18 Å, 0 to 1 Mn at 2.15–2.28 Å